## Relaxed crystal structures (calculated, from a machine-learned potential, ±1.2 kcal/mol per atom)

Zn2As
Space group P1 (No. 1), 6 atoms in the conventional cell
Cell: a = 4.168 Å, b = 4.709 Å, c = 6.316 Å, α = 73.01 °, β = 78.32 °, γ = 80.85 °
Zn ×1 at 0.5720 0.0587 0.2121
Zn ×1 at 0.2307 0.5234 0.2853
Zn ×1 at 0.6617 0.9722 0.6845
Zn ×1 at 0.3034 0.4299 0.8906
As ×1 at 0.0677 0.9499 0.9266
As ×1 at 0.6645 0.5659 0.5009
Volume 57.7 Å³ per formula unit, formation energy -5 kcal/mol

---

Fe2SnS4
Space group Imma (No. 74), 28 atoms in the conventional cell
Cell: a = 7.211 Å, b = 7.381 Å, c = 10.271 Å
Fe ×4 at 0.5000 0.7500 0.3611
Fe ×4 at 0.2500 0.7500 0.7500
Sn ×4 at 0.0000 0.0000 0.5000
S ×8 at 0.2479 0.2500 0.4918
S ×8 at 0.5000 0.5183 0.7567
Volume 136.7 Å³ per formula unit, formation energy -81 kcal/mol

---

Zr5Si3N
Space group P6_3/mcm (No. 193), 18 atoms in the conventional cell
Cell: a = 7.868 Å, c = 5.591 Å
Zr ×6 at 0.0000 0.7662 0.2500
Zr ×4 at 0.6667 0.3333 0.0000
Si ×6 at 0.0000 0.4059 0.2500
N ×2 at 0.0000 0.0000 0.0000
Volume 149.9 Å³ per formula unit, formation energy -240 kcal/mol
Same arrangement of atoms: La5In3Br, La5Sn3I, Sm5Sb3H, Pb3La5Cl

---

MgSn5
Space group C2/m (No. 12), 12 atoms in the conventional cell
Cell: a = 11.019 Å, b = 3.413 Å, c = 8.786 Å, β = 112.98 °
Mg ×2 at 0.5000 0.5000 0.0000
Sn ×4 at 0.6612 0.0000 0.8397
Sn ×4 at 0.6665 0.0000 0.3242
Sn ×2 at 0.0000 0.0000 0.5000
Volume 152.1 Å³ per formula unit, formation energy 3 kcal/mol

---

CsBe2HP2O8
Space group P-1 (No. 2), 56 atoms in the conventional cell
Cell: a = 4.860 Å, b = 10.711 Å, c = 12.944 Å, α = 92.37 °, β = 92.44 °, γ = 90.88 °
Cs ×2 at 0.2542 0.7226 0.8456
Cs ×2 at 0.2622 0.2580 0.6713
Be ×2 at 0.7195 0.4526 0.8720
Be ×2 at 0.1838 0.5649 0.5373
Be ×2 at 0.7880 0.8299 0.6642
Be ×2 at 0.3345 0.0686 0.9567
P ×2 at 0.2211 0.3465 0.9581
P ×2 at 0.6867 0.5558 0.6633
P ×2 at 0.2794 0.8295 0.5421
P ×2 at 0.8257 0.0204 0.8392
H ×2 at 0.2650 0.9963 0.4511
H ×2 at 0.8244 0.2230 0.8432
O ×2 at 0.4058 0.4044 0.8806
O ×2 at 0.9227 0.3410 0.9113
O ×2 at 0.3052 0.2121 0.9790
O ×2 at 0.2274 0.4181 0.0621
O ×2 at 0.8606 0.5337 0.5657
O ×2 at 0.3872 0.5271 0.6285
O ×2 at 0.7302 0.6912 0.7003
O ×2 at 0.7756 0.4696 0.7480
O ×2 at 0.1052 0.8526 0.6345
O ×2 at 0.5829 0.8634 0.5665
O ×2 at 0.2418 0.6980 0.4951
O ×2 at 0.1860 0.9112 0.4493
O ×2 at 0.7243 0.9215 0.7618
O ×2 at 0.6543 0.0176 0.9373
O ×2 at 0.1271 0.0082 0.8704
O ×2 at 0.7697 0.1511 0.7934
Volume 168.1 Å³ per formula unit, formation energy -861 kcal/mol

---

Ca3SiO5
Space group R3m (No. 160), 81 atoms in the conventional cell
Cell: a = 7.106 Å, c = 25.108 Å
Ca ×9 at 0.3327 0.1664 0.6683
Ca ×9 at 0.5162 0.4838 0.7787
Ca ×9 at 0.8173 0.6345 0.8906
Si ×3 at 0.3333 0.6667 0.8879
Si ×3 at 0.3333 0.6667 0.6740
Si ×3 at 0.0000 0.0000 0.7866
O ×3 at 0.3333 0.6667 0.7398
O ×9 at 0.8762 0.1238 0.7639
O ×9 at 0.0828 0.5414 0.8676
O ×3 at 0.3333 0.6667 0.9522
O ×9 at 0.8752 0.1248 0.9854
O ×3 at 0.0000 0.0000 0.8526
O ×3 at 0.6667 0.3333 0.8335
O ×3 at 0.6667 0.3333 0.7193
O ×3 at 0.6667 0.3333 0.9494
Volume 122.0 Å³ per formula unit, formation energy -697 kcal/mol
Same arrangement of atoms: Ba3GeO5, Ca3SnS5

---

LiTiP4O12
Space group C2/c (No. 15), 72 atoms in the conventional cell
Cell: a = 11.810 Å, b = 8.276 Å, c = 9.849 Å, β = 118.70 °
Li ×4 at 0.5000 0.4653 0.2500
Ti ×4 at 0.2500 0.2500 0.0000
P ×8 at 0.5110 0.7628 0.4761
P ×8 at 0.3106 0.0045 0.3016
O ×8 at 0.2887 0.4102 0.1787
O ×8 at 0.4336 0.8976 0.3449
O ×8 at 0.7705 0.4273 0.6456
O ×8 at 0.5553 0.2504 0.4265
O ×8 at 0.8555 0.3551 0.9250
O ×8 at 0.9657 0.1205 0.0929
Volume 211.1 Å³ per formula unit, formation energy -1080 kcal/mol

---

Na2MgMn4O8
Space group P1 (No. 1), 15 atoms in the conventional cell
Cell: a = 2.940 Å, b = 6.296 Å, c = 8.699 Å, α = 86.15 °, β = 89.95 °, γ = 88.18 °
Na ×1 at 0.7273 0.2977 0.1163
Na ×1 at 0.2135 0.0298 0.3870
Mg ×1 at 0.7114 0.2692 0.6415
Mn ×1 at 0.2166 0.0095 0.8798
Mn ×1 at 0.7236 0.7710 0.1369
Mn ×1 at 0.7075 0.7421 0.6518
Mn ×1 at 0.2147 0.5234 0.3963
O ×1 at 0.7049 0.2025 0.8739
O ×1 at 0.2278 0.5708 0.1641
O ×1 at 0.2164 0.0201 0.6619
O ×1 at 0.6739 0.3059 0.4002
O ×1 at 0.7294 0.8077 0.8880
O ×1 at 0.2176 0.9813 0.1085
O ×1 at 0.7552 0.7490 0.3954
O ×1 at 0.2102 0.5012 0.6249
Volume 160.5 Å³ per formula unit, formation energy -744 kcal/mol